## Relaxed crystal structures (calculated, from a machine-learned potential, ±0.05 eV per atom)

VO2
Space group Pma2 (No. 28), 48 atoms in the conventional cell
Cell: a = 7.598 Å, b = 8.438 Å, c = 8.441 Å
V ×2; neighbours 6 O at 1.67–2.14 Å
V ×4; neighbours 6 O at 1.66–2.16 Å
V ×2; neighbours 6 O at 1.67–2.19 Å
V ×2; neighbours 6 O at 1.90–2.04 Å
V ×2; neighbours 6 O at 1.66–2.25 Å
V ×2; neighbours 6 O at 1.64–2.21 Å
V ×2; neighbours 6 O at 1.93–2.05 Å
O ×2; neighbours 4 V at 1.95–2.06 Å
O ×4; neighbours 4 V at 1.93–2.19 Å
O ×2; neighbours 4 V at 1.93–2.25 Å
O ×2; neighbours 4 V at 1.94–2.16 Å
O ×2; neighbours 4 V at 1.96–2.23 Å
O ×2; neighbours 4 V at 1.98–2.06 Å
O ×2; neighbours 4 V at 1.92–2.21 Å
O ×2; neighbours 2 V at 1.64–1.94 Å
O ×2; neighbours 2 V at 1.67–1.90 Å
O ×2; neighbours 2 V at 1.66–1.94 Å
O ×4; neighbours 2 V at 1.66–1.94 Å
O ×4; neighbours 2 V at 1.67–1.92 Å
O ×2; neighbours 2 V at 1.67–1.93 Å
Volume 33.8 Å³ per formula unit, formation energy -7.41 eV per formula unit

Ho6Mo4Al43
Space group P6_3/mcm (No. 193), 106 atoms in the conventional cell
Cell: a = 10.932 Å, c = 17.599 Å
Ho ×12; neighbours 15 Al at 3.04–3.40 Å, 1 Ho at 3.42 Å, 1 Mo at 3.48 Å
Al ×12; neighbours 1 Mo at 2.67 Å, 7 Al at 2.73–2.82 Å, 2 Ho at 3.06 Å
Al ×12; neighbours 2 Mo at 2.66 Å, 9 Al at 2.71–3.02 Å, 1 Ho at 3.40 Å
Al ×12; neighbours 6 Al at 2.71–2.83 Å, 4 Ho at 3.07–3.37 Å
Al ×6; neighbours 2 Mo at 2.56 Å, 10 Al at 2.79–2.92 Å
Al ×8; neighbours 9 Al at 2.69–2.82 Å, 3 Ho at 3.22 Å
Al ×12; neighbours 9 Al at 2.71–2.98 Å, 1 Mo at 2.84 Å, 2 Ho at 3.22 Å
Al ×24; neighbours 7 Al at 2.69–3.00 Å, 1 Mo at 2.71 Å, 2 Ho at 3.04–3.29 Å
Mo ×2; neighbours 12 Al at 2.66–2.84 Å
Mo ×6; neighbours 10 Al at 2.56–2.71 Å, 2 Ho at 3.48 Å
Volume 910.7 Å³ per formula unit, formation energy -18.12 eV per formula unit
Same arrangement of atoms: Er6Ti4Al43, Tb6Ti4Al43, Y6Ti4Al43, Lu6Mo4Al43

AgClO2
Space group P2_1/m (No. 11), 8 atoms in the conventional cell
Cell: a = 4.508 Å, b = 4.489 Å, c = 8.542 Å, β = 100.77 °
Ag ×2; neighbours 4 Cl at 2.62 Å
Cl ×2; neighbours 4 Ag at 2.62 Å
O ×2; neighbours 1 O at 1.20 Å
O ×2; neighbours 1 O at 1.20 Å
Volume 84.9 Å³ per formula unit, formation energy -1.13 eV per formula unit

Li3CoCPO7
Space group P2_1/c (No. 14), 52 atoms in the conventional cell
Cell: a = 9.485 Å, b = 6.285 Å, c = 9.359 Å, β = 116.55 °
Li ×4; neighbours 4 O at 1.88–2.18 Å
Li ×4; neighbours 5 O at 1.96–2.43 Å
Li ×4; neighbours 5 O at 1.99–2.10 Å
Co ×4; neighbours 6 O at 2.05–2.27 Å
P ×4; neighbours 4 O at 1.52–1.55 Å
C ×4; neighbours 3 O at 1.27–1.31 Å
O ×4; neighbours 1 C at 1.28 Å, 1 Li at 1.88 Å, 1 Co at 2.27 Å
O ×4; neighbours 1 C at 1.31 Å, 2 Li at 1.96–2.43 Å, 1 Co at 2.07 Å
O ×4; neighbours 1 C at 1.27 Å, 2 Li at 2.10–2.30 Å, 1 Co at 2.13 Å
O ×4; neighbours 1 P at 1.52 Å, 3 Li at 1.96–2.06 Å
O ×4; neighbours 1 P at 1.54 Å, 2 Li at 2.03–2.18 Å, 1 Co at 2.05 Å
O ×4; neighbours 1 P at 1.53 Å, 2 Li at 2.01–2.03 Å, 1 Co at 2.08 Å
O ×4; neighbours 1 P at 1.55 Å, 2 Li at 1.99–2.04 Å, 1 Co at 2.19 Å
Volume 124.8 Å³ per formula unit, formation energy -28.26 eV per formula unit

Fe6O5F7
Space group P1 (No. 1), 18 atoms in the conventional cell
Cell: a = 4.653 Å, b = 5.558 Å, c = 7.622 Å, α = 85.72 °, β = 88.26 °, γ = 87.88 °
Fe ×1; neighbours 3 O at 1.90–1.97 Å, 3 F at 2.03–2.14 Å
Fe ×1; neighbours 3 O at 1.89–1.95 Å, 3 F at 2.03–2.13 Å
Fe ×1; neighbours 3 O at 1.86–1.99 Å, 3 F at 2.02–2.16 Å
Fe ×1; neighbours 3 O at 1.92–1.97 Å, 3 F at 1.98–2.07 Å
Fe ×1; neighbours 1 O at 1.88 Å, 5 F at 2.01–2.11 Å
Fe ×1; neighbours 2 O at 1.83–1.88 Å, 4 F at 1.96–2.06 Å
O ×1; neighbours 3 Fe at 1.88–1.92 Å
O ×1; neighbours 3 Fe at 1.83–1.99 Å
O ×1; neighbours 3 Fe at 1.92–1.96 Å
O ×1; neighbours 3 Fe at 1.91–1.97 Å
O ×1; neighbours 3 Fe at 1.86–1.95 Å
F ×1; neighbours 3 Fe at 1.98–2.10 Å
F ×1; neighbours 3 Fe at 1.96–2.11 Å
F ×1; neighbours 3 Fe at 2.01–2.16 Å
F ×1; neighbours 3 Fe at 2.03–2.13 Å
F ×1; neighbours 3 Fe at 2.02–2.07 Å
F ×1; neighbours 3 Fe at 2.07–2.14 Å
F ×1; neighbours 3 Fe at 2.04 Å
Volume 196.3 Å³ per formula unit, formation energy -38.21 eV per formula unit

NS2O9
Space group P-1 (No. 2), 24 atoms in the conventional cell
Cell: a = 6.215 Å, b = 7.281 Å, c = 8.153 Å, α = 84.41 °, β = 69.21 °, γ = 73.28 °
S ×2; neighbours 4 O at 1.42–1.74 Å
S ×2; neighbours 4 O at 1.42–1.55 Å
N ×2; neighbours 2 O at 1.11 Å
O ×2; neighbours 1 S at 1.44 Å
O ×2; neighbours 1 S at 1.45 Å
O ×2; neighbours 1 S at 1.42 Å
O ×2; neighbours 1 S at 1.44 Å
O ×2; neighbours 1 S at 1.42 Å
O ×2; neighbours 2 S at 1.55–1.74 Å
O ×2; neighbours 1 S at 1.49 Å
O ×2; neighbours 1 N at 1.11 Å
O ×2; neighbours 1 N at 1.11 Å
Volume 165.1 Å³ per formula unit, formation energy -9.76 eV per formula unit